Crystal structures (calculated, ±0.05 eV per atom)

KSn2P3O12
Space group R-3 (No. 148), 108 atoms in the conventional cell
Cell: a = 8.305 Å, c = 23.489 Å
K ×3 at 0.0000 0.0000 0.5000
K ×3 at 0.6667 0.3333 0.3333
Sn ×6 at 0.6667 0.3333 0.4868
Sn ×6 at 0.0000 0.0000 0.3525
P ×18 at 0.6231 0.6665 0.4171
O ×18 at 0.5893 0.4740 0.4337
O ×18 at 0.5622 0.7514 0.4645
O ×18 at 0.5212 0.6424 0.3611
O ×18 at 0.8306 0.7978 0.4075
Volume 233.8 Å³ per formula unit, formation energy -43.55 eV per formula unit
Same arrangement of atoms: KGe2P3O12, RbSn2P3O12

---

PtAgZn2
Space group Amm2 (No. 38), 8 atoms in the conventional cell
Cell: a = 2.884 Å, b = 6.050 Å, c = 6.685 Å
Zn ×4 at 0.5000 0.7338 0.8754
Ag ×2 at 0.0000 0.0000 0.1088
Pt ×2 at 0.0000 0.5000 0.1402
Volume 58.3 Å³ per formula unit, formation energy -1.37 eV per formula unit

---

Al5Fe3O12
Space group C2/m (No. 12), 80 atoms in the conventional cell
Cell: a = 9.865 Å, b = 5.695 Å, c = 13.881 Å, β = 90.23 °
Al ×4 at 0.1649 0.5000 0.1640
Al ×8 at 0.4182 0.7534 0.1637
Al ×4 at 0.2500 0.2500 0.5000
Al ×4 at 0.3405 0.5000 0.3382
Fe ×4 at 0.1707 0.0000 0.2936
Fe ×4 at 0.0046 0.5000 0.6210
Fe ×4 at 0.3338 0.5000 0.9535
O ×4 at 0.4838 0.5000 0.2486
O ×4 at 0.3182 0.0000 0.5791
O ×4 at 0.1619 0.5000 0.9008
O ×8 at 0.0807 0.7423 0.0991
O ×8 at 0.3982 0.7415 0.4153
O ×8 at 0.2403 0.2202 0.7529
O ×4 at 0.0006 0.5000 0.2401
O ×4 at 0.3224 0.5000 0.5761
O ×4 at 0.1659 0.0000 0.9054
Volume 195.0 Å³ per formula unit, formation energy -55.03 eV per formula unit